LiJPO4 in P31c (No. 159): J = Cr, Mn, Fe, Co and Ni (computed, ±0.03 eV per atom)

- LiCrPO4: a 7.450 Å, c 9.376 Å, J–O distance 2.06 Å, formation energy -16.92 eV per formula unit
- LiMnPO4: a 7.419 Å, c 9.559 Å, J–O distance 2.07 Å, formation energy -17.96 eV per formula unit
- LiFePO4: a 7.366 Å, c 9.420 Å, J–O distance 2.02 Å, formation energy -16.38 eV per formula unit
- LiCoPO4: a 7.327 Å, c 9.367 Å, J–O distance 1.98 Å, formation energy -15.97 eV per formula unit
- LiNiPO4: a 7.267 Å, c 9.341 Å, J–O distance 1.97 Å, formation energy -15.71 eV per formula unit


LiJPO4 in Pna2_1 (No. 33): J = Mn, Fe, Co, Ni and Zn

{"compound": "LiMnPO4", "a (Å)": "10.092", "b (Å)": "5.026", "c (Å)": "6.826", "volume per formula unit (Å³)": "86.6", "J–O distance (Å)": "2.05", "energy of formation (eV per formula unit)": "-17.91"}
{"compound": "LiFePO4", "a (Å)": "9.968", "b (Å)": "4.969", "c (Å)": "6.810", "volume per formula unit (Å³)": "84.3", "J–O distance (Å)": "1.98", "energy of formation (eV per formula unit)": "-16.43"}
{"compound": "LiCoPO4", "a (Å)": "9.986", "b (Å)": "4.944", "c (Å)": "6.686", "volume per formula unit (Å³)": "82.5", "J–O distance (Å)": "1.96", "energy of formation (eV per formula unit)": "-16.16"}
{"compound": "LiNiPO4", "a (Å)": "9.679", "b (Å)": "4.811", "c (Å)": "6.976", "volume per formula unit (Å³)": "81.2", "J–O distance (Å)": "1.95", "energy of formation (eV per formula unit)": "-15.64"}
{"compound": "LiZnPO4", "a (Å)": "9.977", "b (Å)": "4.944", "c (Å)": "6.630", "volume per formula unit (Å³)": "81.8", "J–O distance (Å)": "1.95", "energy of formation (eV per formula unit)": "-17.41"}


LiXSn in P6_3mc (No. 186): X = Sm, Gd, Dy, Ho, Er, Tm and Lu (±0.05 eV per atom)

| compound | a (Å) | c (Å) | volume per formula unit (Å³) | X–Li distance (Å) | formation energy from the elements (eV per formula unit) |
| --- | --- | --- | --- | --- | --- |
| LiSmSn | 9.337 | 7.527 | 71.0 | 3.12 | -2.28 |
| LiGdSn | 9.302 | 7.411 | 69.4 | 3.10 | -2.26 |
| LiDySn | 9.247 | 7.299 | 67.6 | 3.09 | -2.27 |
| LiHoSn | 9.226 | 7.256 | 66.9 | 3.08 | -2.26 |
| LiErSn | 9.204 | 7.217 | 66.2 | 3.07 | -2.24 |
| LiTmSn | 9.195 | 7.184 | 65.8 | 3.06 | -2.20 |
| LiLuSn | 9.163 | 7.059 | 64.2 | 3.05 | -2.11 |


LiESn2 in Cmcm (No. 63): E = Ce, Pr, Nd, Sm, Tb, Dy, Ho, Er and Tm (±5 kJ/mol per atom)

- LiCeSn2: a 4.494 Å, b 18.995 Å, c 4.452 Å, E–Sn distance 3.37 Å, formation energy −268 kJ/mol
- LiPrSn2: a 4.461 Å, b 18.943 Å, c 4.435 Å, E–Sn distance 3.36 Å, formation energy −269 kJ/mol
- LiNdSn2: a 4.441 Å, b 18.898 Å, c 4.430 Å, E–Sn distance 3.35 Å, formation energy −261 kJ/mol
- LiSmSn2: a 4.406 Å, b 18.946 Å, c 4.422 Å, E–Sn distance 3.34 Å, formation energy −247 kJ/mol
- LiTbSn2: a 4.355 Å, b 18.789 Å, c 4.394 Å, E–Sn distance 3.31 Å, formation energy −216 kJ/mol
- LiDySn2: a 4.343 Å, b 18.824 Å, c 4.384 Å, E–Sn distance 3.30 Å, formation energy −211 kJ/mol
- LiHoSn2: a 4.334 Å, b 18.777 Å, c 4.384 Å, E–Sn distance 3.30 Å, formation energy −204 kJ/mol
- LiErSn2: a 4.323 Å, b 18.800 Å, c 4.369 Å, E–Sn distance 3.29 Å, formation energy −194 kJ/mol
- LiTmSn2: a 4.313 Å, b 18.878 Å, c 4.368 Å, E–Sn distance 3.29 Å, formation energy −185 kJ/mol


LiA2N3 in Cmc2_1 (No. 36): A = Si, Ge and Sn (±1.2 kcal/mol per atom)

compound  a (Å)   b (Å)  c (Å)  formation energy (kcal/mol)
LiSi2N3   9.180   5.270  4.764  -179
LiGe2N3   9.520   5.495  5.026  -63
LiSn2N3   10.351  5.886  5.450  -15


LiG2O4 in Fd-3m (No. 227): G = Ti, V, Co and Cu (±0.03 eV per atom)

compound  a (Å)  volume per formula unit (Å³)  G–O distance (Å)  formation energy (eV per formula unit)
LiTi2O4   8.367  73.2                          1.99              -21.54
LiV2O4    8.209  69.1                          1.97              -17.66
LiCo2O4   7.935  62.4                          1.89              -10.36
LiCu2O4   8.163  68.0                          1.95              -5.18